Relaxed crystal structure (calculated, machine-learned potential, ±3 kJ/mol per atom)

Rb2Al2Si3O10
Space group Fdd2 (No. 43), 136 atoms in the conventional cell
Cell: a = 17.092 Å, b = 18.460 Å, c = 6.493 Å
Rb ×16; neighbours 11 O at 2.89–3.74 Å
Al ×16; neighbours 4 O at 1.73–1.76 Å
Si ×16; neighbours 4 O at 1.60–1.64 Å
Si ×8; neighbours 4 O at 1.60–1.63 Å
O ×16; neighbours 2 Si at 1.63 Å, 2 Rb at 2.97–3.29 Å
O ×16; neighbours 1 Si at 1.60 Å, 1 Al at 1.73 Å, 2 Rb at 3.36–3.74 Å
O ×16; neighbours 1 Si at 1.61 Å, 1 Al at 1.76 Å, 2 Rb at 3.35 Å
O ×16; neighbours 1 Si at 1.62 Å, 1 Al at 1.76 Å, 3 Rb at 2.94–3.37 Å
O ×16; neighbours 1 Si at 1.60 Å, 1 Al at 1.74 Å, 2 Rb at 2.89–3.52 Å
Volume 256.1 Å³ per formula unit, formation energy -5200 kJ/mol